Crystal structures (computed, machine-learned potential, ±0.05 eV per atom)

LiSrMg6
Space group Amm2 (No. 38), 16 atoms in the conventional cell
Cell: a = 5.144 Å, b = 6.526 Å, c = 12.469 Å
Sr ×2 at 0.0000 0.5000 0.1927
Li ×2 at 0.5000 0.5000 0.3606
Mg ×4 at 0.5000 0.7512 0.0669
Mg ×2 at 0.5000 0.0000 0.3097
Mg ×4 at 0.0000 0.2416 0.4299
Mg ×2 at 0.0000 0.0000 0.1438
Volume 209.3 Å³ per formula unit, formation energy 0.37 eV per formula unit

Ca6Pb2NSe
Space group Fm-3m (No. 225), 40 atoms in the conventional cell
Cell: a = 10.296 Å
Ca ×24 at 0.7316 0.5000 0.5000
Pb ×8 at 0.7500 0.2500 0.7500
Se ×4 at 0.5000 0.0000 0.5000
N ×4 at 0.0000 0.0000 0.5000
Volume 272.8 Å³ per formula unit, formation energy -10.22 eV per formula unit

SrCoNiLa3O8
Space group Amm2 (No. 38), 28 atoms in the conventional cell
Cell: a = 5.418 Å, b = 5.398 Å, c = 12.347 Å
Sr ×2 at 0.5000 0.0000 0.8609
La ×2 at 0.0000 0.5000 0.8642
La ×2 at 0.0000 0.0000 0.6402
La ×2 at 0.5000 0.5000 0.6346
Co ×2 at 0.0000 0.0000 0.9986
Ni ×2 at 0.5000 0.5000 0.9965
O ×2 at 0.0000 0.5000 0.6661
O ×2 at 0.5000 0.0000 0.6672
O ×2 at 0.5000 0.5000 0.8242
O ×2 at 0.0000 0.0000 0.8370
O ×8 at 0.2378 0.2503 0.5026
Volume 180.6 Å³ per formula unit, formation energy -40.47 eV per formula unit

---

Crystal structures (±0.7 kcal/mol per atom)

### SrMnGe2O6
Space group C2/c (No. 15), 40 atoms in the conventional cell
Cell: a = 10.331 Å, b = 9.371 Å, c = 5.495 Å, β = 104.65 °
Sr ×4 at 0.0000 0.1916 0.2500
Mn ×4 at 0.0000 0.5929 0.2500
Ge ×8 at 0.2825 0.4047 0.2191
O ×8 at 0.6461 0.5218 0.0181
O ×8 at 0.1109 0.4130 0.1397
O ×8 at 0.8574 0.7449 0.3177
Volume 128.7 Å³ per formula unit, formation energy -554 kcal/mol

### NaBe3Al2Si6O19
Space group P6/mcc (No. 192), 62 atoms in the conventional cell
Cell: a = 9.192 Å, c = 9.155 Å
Na ×2 at 0.0000 0.0000 0.0000
Be ×6 at 0.0000 0.5000 0.2500
Al ×4 at 0.6667 0.3333 0.2500
Si ×12 at 0.3884 0.2723 0.0000
O ×12 at 0.0731 0.7646 0.0000
O ×24 at 0.4998 0.3542 0.1451
O ×2 at 0.0000 0.0000 0.2500
Volume 334.9 Å³ per formula unit, formation energy -2195 kcal/mol

### Ca2TaVO6
Space group P2_1/m (No. 11), 20 atoms in the conventional cell
Cell: a = 5.414 Å, b = 7.688 Å, c = 5.567 Å, β = 90.11 °
Ca ×2 at 0.9921 0.2500 0.5402
Ca ×2 at 0.5134 0.2500 0.0602
Ta ×2 at 0.0000 0.0000 0.0000
V ×2 at 0.5000 0.0000 0.5000
O ×4 at 0.1979 0.5465 0.7121
O ×4 at 0.7087 0.4554 0.7993
O ×2 at 0.9081 0.7500 0.0272
O ×2 at 0.4174 0.2500 0.4763
Volume 115.9 Å³ per formula unit, formation energy -737 kcal/mol